# Relaxed crystal structures (calculated, from a machine-learned potential, ±0.03 eV per atom)

Ag2B8O13
Space group P2_1 (No. 4), 92 atoms in the conventional cell
Cell: a = 10.733 Å, b = 8.314 Å, c = 11.338 Å, β = 99.71 °
Ag ×2 at 0.5619 0.8795 0.1140; neighbours 4 O at 2.40–2.43 Å
Ag ×2 at 0.2085 0.8532 0.4296; neighbours 5 O at 2.30–2.69 Å
Ag ×2 at 0.7090 0.6419 0.4310; neighbours 5 O at 2.31–2.70 Å
Ag ×2 at 0.0617 0.6191 0.1141; neighbours 4 O at 2.40–2.43 Å
B ×2 at 0.2782 0.9776 0.2145; neighbours 3 O at 1.36–1.38 Å
B ×2 at 0.4563 0.9761 0.8313; neighbours 4 O at 1.46–1.48 Å
B ×2 at 0.6549 0.9254 0.7556; neighbours 3 O at 1.34–1.39 Å
B ×2 at 0.4801 0.9381 0.3689; neighbours 4 O at 1.45–1.49 Å
B ×2 at 0.8341 0.8855 0.6435; neighbours 3 O at 1.35–1.39 Å
B ×2 at 0.8478 0.8700 0.0970; neighbours 3 O at 1.34–1.38 Å
B ×2 at 0.9814 0.8034 0.5170; neighbours 3 O at 1.34–1.39 Å
B ×2 at 0.3042 0.8422 0.9416; neighbours 3 O at 1.35–1.37 Å
B ×2 at 0.8042 0.6567 0.9414; neighbours 3 O at 1.35–1.37 Å
B ×2 at 0.4813 0.6943 0.5167; neighbours 3 O at 1.34–1.39 Å
B ×2 at 0.3478 0.6290 0.0973; neighbours 3 O at 1.34–1.38 Å
B ×2 at 0.3341 0.6126 0.6435; neighbours 3 O at 1.35–1.39 Å
B ×2 at 0.9800 0.5597 0.3690; neighbours 4 O at 1.45–1.49 Å
B ×2 at 0.1550 0.5732 0.7556; neighbours 3 O at 1.34–1.39 Å
B ×2 at 0.9562 0.5226 0.8314; neighbours 4 O at 1.46–1.48 Å
B ×2 at 0.7781 0.5211 0.2146; neighbours 3 O at 1.36–1.38 Å
O ×2 at 0.7798 0.9657 0.1626; neighbours 2 B at 1.38 Å, 1 Ag at 2.42 Å
O ×2 at 0.1591 0.9567 0.2390; neighbours 2 B at 1.36–1.46 Å, 1 Ag at 2.30 Å
O ×2 at 0.0566 0.9304 0.5571; neighbours 2 B at 1.36–1.46 Å, 1 Ag at 2.44 Å
O ×2 at 0.5887 0.9911 0.3120; neighbours 2 B at 1.35–1.49 Å, 1 Ag at 2.40 Å
O ×2 at 0.9728 0.8886 0.1017; neighbours 2 B at 1.34–1.48 Å, 1 Ag at 2.43 Å
O ×2 at 0.2020 0.9204 0.8772; neighbours 2 B at 1.37 Å
O ×2 at 0.3743 0.8919 0.2782; neighbours 2 B at 1.36–1.45 Å, 1 Ag at 2.69 Å
O ×2 at 0.5316 0.8973 0.7528; neighbours 2 B at 1.34–1.46 Å
O ×2 at 0.7213 0.8491 0.6785; neighbours 2 B at 1.37 Å
O ×2 at 0.4237 0.8626 0.9216; neighbours 2 B at 1.35–1.48 Å, 1 Ag at 2.43 Å
O ×2 at 0.8635 0.7890 0.5518; neighbours 2 B at 1.39 Å, 1 Ag at 2.31 Å
O ×2 at 0.7745 0.7603 0.0270; neighbours 2 B at 1.37 Å
O ×2 at 0.0232 0.7011 0.4406; neighbours 2 B at 1.34–1.46 Å, 1 Ag at 2.38 Å
O ×2 at 0.5232 0.7964 0.4402; neighbours 2 B at 1.34–1.46 Å, 1 Ag at 2.39 Å
O ×2 at 0.2746 0.7387 0.0273; neighbours 2 B at 1.37 Å
O ×2 at 0.3636 0.7091 0.5517; neighbours 2 B at 1.39 Å, 1 Ag at 2.31 Å
O ×2 at 0.9236 0.6362 0.9215; neighbours 2 B at 1.35–1.48 Å, 1 Ag at 2.43 Å
O ×2 at 0.2213 0.6492 0.6785; neighbours 2 B at 1.37 Å
O ×2 at 0.0315 0.6013 0.7527; neighbours 2 B at 1.34–1.46 Å
O ×2 at 0.8743 0.6064 0.2783; neighbours 2 B at 1.36–1.45 Å, 1 Ag at 2.70 Å
O ×2 at 0.7019 0.5785 0.8770; neighbours 2 B at 1.37 Å
O ×2 at 0.4727 0.6101 0.1018; neighbours 2 B at 1.34–1.48 Å, 1 Ag at 2.43 Å
O ×2 at 0.0886 0.5070 0.3120; neighbours 2 B at 1.35–1.49 Å, 1 Ag at 2.40 Å
O ×2 at 0.5564 0.5671 0.5568; neighbours 2 B at 1.36–1.46 Å, 1 Ag at 2.43 Å
O ×2 at 0.6591 0.5419 0.2391; neighbours 2 B at 1.36–1.46 Å, 1 Ag at 2.31 Å
O ×2 at 0.2798 0.5334 0.1630; neighbours 2 B at 1.38 Å, 1 Ag at 2.42 Å
Volume 249.3 Å³ per formula unit, formation energy −54.82 eV per formula unit

Li4CoFe9O20
Space group P2/m (No. 10), 34 atoms in the conventional cell
Cell: a = 5.823 Å, b = 2.867 Å, c = 20.609 Å, β = 97.40 °
Li ×2 at 0.3104 0.5000 0.1048; neighbours 6 O at 2.11–2.16 Å
Li ×2 at 0.7895 0.0000 0.5969; neighbours 6 O at 2.03–2.12 Å
Fe ×2 at 0.4103 0.5000 0.2987; neighbours 6 O at 1.86–1.91 Å
Fe ×2 at 0.0690 0.0000 0.2080; neighbours 6 O at 1.86–2.05 Å
Fe ×2 at 0.8165 0.5000 0.0965; neighbours 6 O at 1.95–2.09 Å
Fe ×1 at 0.5000 0.0000 0.0000; neighbours 6 O at 1.85–1.90 Å
Fe ×2 at 0.2863 0.0000 0.5987; neighbours 6 O at 1.98–2.10 Å
Co ×1 at 0.0000 0.5000 0.5000; neighbours 6 O at 1.89 Å
O ×2 at 0.4689 0.5000 0.3902; neighbours 3 Fe at 1.87–2.01 Å, 2 Li at 2.12 Å
O ×2 at 0.6155 0.0000 0.2994; neighbours 3 Fe at 1.86–2.10 Å
O ×2 at 0.1955 0.0000 0.3032; neighbours 3 Fe at 1.91–2.00 Å, 1 Li at 2.05 Å
O ×2 at 0.8628 0.5000 0.1985; neighbours 3 Fe at 1.86–2.09 Å
O ×2 at 0.3016 0.5000 0.2091; neighbours 3 Fe at 1.87–1.97 Å, 1 Li at 2.16 Å
O ×2 at 0.5639 0.0000 0.0903; neighbours 3 Fe at 1.85–2.05 Å, 2 Li at 2.11 Å
O ×2 at 0.0458 0.0000 0.1078; neighbours 3 Fe at 1.95–2.05 Å, 2 Li at 2.11 Å
O ×2 at 0.7128 0.5000 0.9987; neighbours 3 Fe at 1.90–2.03 Å, 1 Li at 2.12 Å
O ×2 at 0.0504 0.5000 0.5925; neighbours 1 Co at 1.89 Å, 2 Fe at 1.98 Å, 2 Li at 2.10 Å
O ×2 at 0.2133 0.0000 0.5018; neighbours 2 Co at 1.89 Å, 1 Fe at 1.99 Å, 1 Li at 2.03 Å
Volume 341.2 Å³ per formula unit, formation energy −51.47 eV per formula unit